Crystal structures of SrIn2Te4 (computed, from a machine-learned potential, ±5 kJ/mol)

A) Cccm, 242.5 Å³ per formula unit, energy above the lowest 0.0 kJ/mol
   Sr: 8 Te at 3.44–3.49 Å
   In: 4 Te at 2.76–2.84 Å, 1 In at 3.54 Å
   Te: 2 In at 2.76–2.84 Å, 2 Sr at 3.44 Å
   Te: 2 In at 2.80 Å, 2 Sr at 3.49 Å
B) I4/m, 252.2 Å³ per formula unit, energy above the lowest 61.0 kJ/mol
   Sr: 4 Te at 3.30 Å
   In: 4 Te at 2.80 Å, 2 In at 3.52 Å
   Te: 2 In at 2.80 Å, 1 Sr at 3.30 Å

Crystal structures of SrIn3 (±3 kJ/mol)

A) P6_3/mmc, 110.5 Å³ per formula unit, relative energy 0.0 kJ/mol; a = 7.084 Å, c = 5.084 Å
   Sr (0.667, 0.333, 0.750): 12 In at 3.39–3.55 Å, 6 Sr at 4.82 Å
   In (0.151, 0.302, 0.750): 6 In at 3.15–3.21 Å, 4 Sr at 3.39–3.55 Å
B) Pm-3m, 108.9 Å³ per formula unit, relative energy 13.2 kJ/mol; a = 4.775 Å
   Sr (0.000, 0.000, 0.000): 12 In at 3.38 Å, 6 Sr at 4.78 Å
   In (0.000, 0.500, 0.500): 8 In at 3.38 Å, 4 Sr at 3.38 Å